## Ag2O3 polymorphs (computed, machine-learned potential, ±3 kJ/mol)

A) P1, 67.3 Å³ per formula unit, relative energy 89.3 kJ/mol; a = 3.589 Å, b = 5.797 Å, c = 13.611 Å, α = 90.2 °, β = 90.2 °, γ = 108.0 °
   Ag: 4 to 5 O at 1.95–2.75 Å
   O: 2 to 4 Ag at 1.95–2.75 Å
B) Fdd2, 61.3 Å³ per formula unit, relative energy 0.0 kJ/mol; a = 10.399 Å, b = 12.732 Å, c = 3.703 Å
   Ag: 5 O at 1.95–2.72 Å
   O: 2 to 4 Ag at 1.95–2.72 Å
C) C2/m, 62.8 Å³ per formula unit, relative energy 26.2 kJ/mol; a = 12.048 Å, b = 6.111 Å, c = 3.448 Å, β = 98.4 °
   Ag: 4 to 6 O at 1.97–2.70 Å
   O: 3 to 4 Ag at 1.97–2.70 Å

---

## Ag2Sr2MgCuS2O2 polymorphs (±7 meV/atom)

a) C2/m, 195.2 Å³ per formula unit, relative energy 0 meV/atom
   Sr: 4 S at 2.82 Å
   Mg: 4 O at 1.99 Å, 2 S at 3.07 Å
   Cu: 4 O at 1.99 Å
   Ag: 1 S at 2.58 Å
   S: 1 Ag at 2.58 Å, 4 Sr at 2.82 Å, 1 Mg at 3.07 Å
   O: 2 Cu at 1.99 Å, 2 Mg at 1.99 Å
   O: 2 Mg at 1.99 Å, 2 Cu at 1.99 Å

b) Cm, 186.6 Å³ per formula unit, relative energy 15 meV/atom
   Sr: 4 O at 2.63 Å, 4 S at 3.02–3.05 Å
   Sr: 4 O at 2.52 Å, 4 S at 3.15 Å
   Mg: 1 S at 2.29 Å
   Cu: 4 O at 1.96 Å, 1 S at 2.94 Å
   Ag: 2 S at 2.64–2.70 Å
   S: 4 Ag at 2.64–2.70 Å, 4 Sr at 3.15 Å
   S: 1 Mg at 2.29 Å, 1 Cu at 2.94 Å, 4 Sr at 3.02–3.05 Å
   O: 2 Cu at 1.96 Å, 4 Sr at 2.52–2.64 Å

---

## Ag2TeO6 polymorphs

A) Cc, 117.6 Å³ per formula unit, energy above the lowest 0 meV/atom; a = 11.336 Å, b = 5.215 Å, c = 8.846 Å, β = 115.9 °
   Ag: 5 to 6 O at 1.95–2.72 Å
   Te: 6 O at 1.88–2.14 Å
   O: 1 to 2 Ag at 1.95–2.72 Å, 1 Te at 1.88–2.14 Å

B) Fdd2, 118.9 Å³ per formula unit, energy above the lowest 94 meV/atom; a = 5.542 Å, b = 16.045 Å, c = 10.694 Å
   Ag: 4 O at 1.97–2.13 Å
   Te: 6 O at 1.89–2.03 Å
   O: 1 to 2 Ag at 1.97–2.13 Å, 1 Te at 1.89–2.03 Å

---

## Ag2ZnCd polymorphs (±0.6 kcal/mol)

A) P4mm, 67.9 Å³ per formula unit, energy above the lowest 4.9 kcal/mol; a = 3.248 Å, c = 6.439 Å
   Zn (0.000, 0.000, 0.728): 5 Ag at 2.67–3.02 Å, 4 Cd at 2.87 Å
   Cd (0.500, 0.500, 0.996): 6 Ag at 2.85–3.35 Å, 4 Zn at 2.87 Å, 4 Cd at 3.25 Å
   Ag (0.500, 0.500, 0.516): 4 Zn at 2.67 Å, 8 Ag at 2.83–3.25 Å, 2 Cd at 3.09–3.35 Å
   Ag (0.000, 0.000, 0.259): 8 Ag at 2.83–3.25 Å, 4 Cd at 2.85 Å, 1 Zn at 3.02 Å

B) Imm2, 67.5 Å³ per formula unit, energy above the lowest 2.6 kcal/mol; a = 3.930 Å, b = 4.046 Å, c = 8.494 Å
   Zn (0.000, 0.000, 0.877): 8 Ag at 2.82–2.96 Å, 4 Cd at 2.89–2.93 Å
   Cd (0.000, 0.500, 0.127): 8 Ag at 2.82–2.92 Å, 4 Zn at 2.89–2.93 Å
   Ag (0.500, 0.000, 0.123): 4 Cd at 2.82 Å, 4 Zn at 2.87–2.96 Å, 4 Ag at 2.90–2.92 Å
   Ag (0.500, 0.500, 0.875): 4 Zn at 2.82 Å, 4 Ag at 2.90–2.92 Å, 4 Cd at 2.91 Å

C) P4/mmm, 67.0 Å³ per formula unit, energy above the lowest 0.0 kcal/mol; a = 3.125 Å, c = 6.861 Å
   Zn (0.000, 0.000, 0.500): 8 Ag at 2.70 Å
   Cd (0.000, 0.000, 0.000): 8 Ag at 2.90 Å, 4 Cd at 3.12 Å
   Ag (0.500, 0.500, 0.726): 4 Zn at 2.70 Å, 4 Cd at 2.90 Å, 5 Ag at 3.11–3.12 Å